Polymorphs of Ce3SnN (calculated, ±7 meV/atom)

a) Pm-3m, 122.9 Å³ per formula unit, energy above the lowest 0 meV/atom; a = 4.973 Å
   Ce (0.500, 0.000, 0.000): 2 N at 2.49 Å, 4 Sn at 3.52 Å, 8 Ce at 3.52 Å
   Sn (0.500, 0.500, 0.500): 12 Ce at 3.52 Å
   N (0.000, 0.000, 0.000): 6 Ce at 2.49 Å
b) Imm2, 132.5 Å³ per formula unit, energy above the lowest 172 meV/atom; a = 4.404 Å, b = 5.050 Å, c = 11.920 Å
   Ce (0.000, 0.500, 0.236): 2 N at 2.41 Å, 8 Ce at 3.41–3.90 Å, 4 Sn at 3.48–4.12 Å
   Ce (0.500, 0.500, 0.965): 1 N at 2.25 Å, 4 Sn at 3.35 Å, 8 Ce at 3.61–4.03 Å
   Ce (0.500, 0.000, 0.182): 2 N at 2.55 Å, 8 Ce at 3.41–4.03 Å, 4 Sn at 3.42–4.19 Å
   Sn (0.000, 0.000, 0.962): 12 Ce at 3.35–4.19 Å
   N (0.500, 0.500, 0.154): 5 Ce at 2.25–2.55 Å

Polymorphs of CeCu4Sn (±0.9 kcal/mol)

a) P2_1, 103.7 Å³ per formula unit, energy above the lowest 6.3 kcal/mol
   Ce: 14 Cu at 2.84–3.62 Å, 4 Sn at 3.22–3.56 Å, 2 to 4 Ce at 4.37–4.95 Å
   Cu: 4 to 6 Cu at 2.43–3.08 Å, 2 to 3 Sn at 2.57–3.34 Å, 3 to 4 Ce at 2.84–3.62 Å
   Sn: 9 Cu at 2.57–3.34 Å, 4 Ce at 3.22–3.56 Å
b) P2_1, 103.7 Å³ per formula unit, energy above the lowest 0.0 kcal/mol
   Ce: 13 to 14 Cu at 2.90–4.15 Å, 4 to 5 Sn at 3.26–3.70 Å, 2 to 4 Ce at 4.55–4.82 Å
   Cu: 3 to 7 Cu at 2.36–3.29 Å, 3 to 4 Ce at 2.90–4.15 Å, 0 to 3 Sn at 2.50–2.95 Å
   Sn: 6 to 9 Cu at 2.50–2.95 Å, 4 to 5 Ce at 3.26–3.70 Å